Relaxed crystal structures (computed, ±0.05 eV/atom)

Sc8CuTe3
Space group Pm (No. 6), 36 atoms in the conventional cell
Cell: a = 10.664 Å, b = 3.821 Å, c = 20.033 Å, β = 90.39 °
Sc ×1 at 0.1219 0.5000 0.9747; neighbours 3 Cu at 2.78–2.96 Å, 2 Te at 3.01 Å, 11 Sc at 3.34–4.07 Å
Sc ×1 at 0.3699 0.5000 0.4770; neighbours 2 Cu at 2.79 Å, 3 Te at 2.98–3.03 Å, 11 Sc at 3.34–3.99 Å
Sc ×1 at 0.8807 0.0000 0.0240; neighbours 3 Cu at 2.78–2.95 Å, 2 Te at 3.01 Å, 11 Sc at 3.35–4.07 Å
Sc ×1 at 0.6054 0.0000 0.5362; neighbours 1 Cu at 2.82 Å, 4 Te at 2.91–2.95 Å, 11 Sc at 3.36–4.08 Å
Sc ×1 at 0.6126 0.5000 0.0055; neighbours 1 Te at 2.91 Å, 12 Sc at 3.05–3.82 Å, 1 Cu at 3.13 Å
Sc ×1 at 0.8890 0.5000 0.5089; neighbours 2 Te at 2.93–3.12 Å, 12 Sc at 3.05–3.82 Å
Sc ×1 at 0.3902 0.0000 0.9934; neighbours 1 Te at 2.91 Å, 12 Sc at 3.05–3.82 Å, 1 Cu at 3.13 Å
Sc ×1 at 0.1091 0.0000 0.4920; neighbours 1 Te at 2.94 Å, 12 Sc at 3.05–3.82 Å, 1 Cu at 3.12 Å
Sc ×1 at 0.0366 0.5000 0.1546; neighbours 2 Cu at 2.73 Å, 3 Te at 2.88–2.96 Å, 10 Sc at 3.14–4.15 Å
Sc ×1 at 0.4624 0.5000 0.6571; neighbours 2 Cu at 2.73 Å, 3 Te at 2.91–2.98 Å, 10 Sc at 3.18–4.11 Å
Sc ×1 at 0.9661 0.0000 0.8444; neighbours 2 Cu at 2.73 Å, 3 Te at 2.88–2.98 Å, 10 Sc at 3.15–4.13 Å
Sc ×1 at 0.5293 0.0000 0.3368; neighbours 5 Te at 2.84–2.90 Å, 10 Sc at 3.31–4.07 Å
Sc ×1 at 0.0641 0.5000 0.3611; neighbours 4 Te at 2.95 Å, 12 Sc at 3.16–4.15 Å
Sc ×1 at 0.4382 0.5000 0.8619; neighbours 4 Te at 2.94–2.95 Å, 12 Sc at 3.30–4.11 Å
Sc ×1 at 0.9369 0.0000 0.6387; neighbours 4 Te at 2.93–2.95 Å, 12 Sc at 3.26–4.13 Å
Sc ×1 at 0.5649 0.0000 0.1365; neighbours 4 Te at 2.93–2.96 Å, 12 Sc at 3.29–4.07 Å
Sc ×1 at 0.7464 0.5000 0.2679; neighbours 5 Te at 2.90–3.41 Å, 10 Sc at 3.23–3.86 Å
Sc ×1 at 0.7578 0.5000 0.7709; neighbours 4 Te at 2.89–3.08 Å, 10 Sc at 3.19–3.88 Å, 1 Cu at 3.24 Å
Sc ×1 at 0.2564 0.0000 0.7308; neighbours 4 Te at 2.90–3.09 Å, 10 Sc at 3.22–3.86 Å, 1 Cu at 3.23 Å
Sc ×1 at 0.2446 0.0000 0.2297; neighbours 4 Te at 2.92–3.05 Å, 10 Sc at 3.22–3.90 Å, 1 Cu at 3.28 Å
Sc ×1 at 0.3161 0.5000 0.1064; neighbours 2 Cu at 2.74 Å, 1 Te at 2.98 Å, 11 Sc at 3.07–3.82 Å
Sc ×1 at 0.1780 0.5000 0.6078; neighbours 2 Cu at 2.74 Å, 1 Te at 3.00 Å, 11 Sc at 3.09–3.82 Å
Sc ×1 at 0.6850 0.0000 0.8923; neighbours 2 Cu at 2.74 Å, 1 Te at 3.00 Å, 11 Sc at 3.07–3.82 Å
Sc ×1 at 0.8341 0.0000 0.3897; neighbours 3 Te at 2.94 Å, 11 Sc at 3.11–3.83 Å
Cu ×1 at 0.8607 0.5000 0.9234; neighbours 9 Sc at 2.73–3.24 Å
Cu ×1 at 0.3535 0.0000 0.5783; neighbours 9 Sc at 2.73–3.23 Å
Cu ×1 at 0.1411 0.0000 0.0752; neighbours 9 Sc at 2.73–3.28 Å
Te ×1 at 0.0393 0.5000 0.7375; neighbours 8 Sc at 2.95–3.08 Å
Te ×1 at 0.4610 0.5000 0.2341; neighbours 8 Sc at 2.90–3.11 Å
Te ×1 at 0.9648 0.0000 0.2609; neighbours 8 Sc at 2.94–3.05 Å
Te ×1 at 0.5400 0.0000 0.7636; neighbours 8 Sc at 2.95–3.09 Å
Te ×1 at 0.7721 0.5000 0.1241; neighbours 7 Sc at 2.88–3.01 Å
Te ×1 at 0.7293 0.5000 0.6271; neighbours 7 Sc at 2.89–2.95 Å
Te ×1 at 0.2307 0.0000 0.8748; neighbours 7 Sc at 2.88–3.01 Å
Te ×1 at 0.2734 0.0000 0.3749; neighbours 7 Sc at 2.84–2.98 Å
Te ×1 at 0.6382 0.5000 0.4278; neighbours 9 Sc at 2.88–3.41 Å
Volume 272.1 Å³ per formula unit, formation energy -0.734 eV/atom

---

Sc2CuTl
Space group P4/mmm (No. 123), 4 atoms in the conventional cell
Cell: a = 4.756 Å, c = 3.528 Å
Sc ×2 at 0.0000 0.5000 0.0000; neighbours 4 Cu at 2.96 Å, 4 Tl at 2.96 Å, 6 Sc at 3.36–3.53 Å
Tl ×1 at 0.0000 0.0000 0.5000; neighbours 8 Sc at 2.96 Å, 4 Cu at 3.36 Å, 2 Tl at 3.53 Å
Cu ×1 at 0.5000 0.5000 0.5000; neighbours 8 Sc at 2.96 Å, 4 Tl at 3.36 Å
Volume 79.8 Å³ per formula unit, formation energy -0.300 eV/atom
Same arrangement of atoms: MgSc2Ag, Hf2TcZn, Hf2MnZn, MnPd2Ga